## Crystal structures (computed, from a machine-learned potential, ±1.2 kcal/mol per atom)

### Nb3AgTe4
Space group P2_1/m (No. 11), 16 atoms in the conventional cell
Cell: a = 10.734 Å, b = 3.614 Å, c = 10.751 Å, β = 119.83 °
Nb ×2 at 0.1027 0.2500 0.4876
Nb ×2 at 0.5119 0.2500 0.6121
Nb ×2 at 0.3840 0.2500 0.8981
Ag ×2 at 0.8998 0.7500 0.9862
Te ×2 at 0.6671 0.2500 0.3337
Te ×2 at 0.2699 0.2500 0.3361
Te ×2 at 0.6567 0.2500 0.9290
Te ×2 at 0.0639 0.2500 0.7259
Volume 180.9 Å³ per formula unit, formation energy -83 kcal/mol

### NdAg
Space group Pm-3m (No. 221), 2 atoms in the conventional cell
Cell: a = 3.693 Å
Nd ×1 at 0.5000 0.5000 0.5000
Ag ×1 at 0.0000 0.0000 0.0000
Volume 50.4 Å³ per formula unit, formation energy -11 kcal/mol
Same arrangement of atoms: CaZn, BaHg, TbAl, SrCd

### Nd3Ag
Space group P6_3/m (No. 176), 8 atoms in the conventional cell
Cell: a = 7.028 Å, c = 5.400 Å
Nd ×6 at 0.3468 0.2484 0.7500
Ag ×2 at 0.6667 0.3333 0.2500
Volume 115.4 Å³ per formula unit, formation energy -6 kcal/mol
Same arrangement of atoms: Pm3Au, Nd3Au, Re3Si, Pm3Ag